Lowest-energy products of mixtures of solids, 0 K (calculated)

3 MoCl4 + Ir -> IrCl3 + 3 MoCl3
Formation energies (eV): MoCl4 -4.795; Ir 0.000; IrCl3 -2.662; MoCl3 -4.303.
ΔE = 1×(-2.662) + 3×(-4.303) − 3×(-4.795) − 1×(0.000) ≈ -1.19 ± 0.3 eV

EuTe + Nd: no products of lower energy found

Sc2Te3 + Ni: no products of lower energy found

Ho2S3 + Bi2S3: no products of lower energy found


ThF4 + Cr: no products of lower energy found
ZrI4 + SmI3: no products of lower energy found
Eu2S3 + Ca -> CaS + 2 EuS   -110 ± 5 kcal/mol
16 GaN + 24 Sr -> 3 SrGa2 + 5 Sr3GaN3 + Sr6Ga5N   -358 ± 80 kcal/mol
2 TlF + Ba -> 2 Tl + BaF2   -134 ± 2 kcal/mol
5 Pr2Se3 + 8 PuSe2 -> Pr10Se19 + 4 Pu2Se3   -27 ± 30 kcal/mol
CeI3 + Pm: no products of lower energy found
RuSe2 + Sb2Se3: no products of lower energy found
Rh2O3 + 6 K -> 2 Rh + 3 K2O   -152 ± 5 kcal/mol
IrBr3 + SiBr4: no products of lower energy found


SnI4 + AlI3: no products of lower energy found

P2S5 + 3 PdS = Pd3P2S8
Formation energies (kcal/mol): P2S5 -32.3413; PdS -20.3177; Pd3P2S8 -109.7880.
ΔE = 1×(-109.7880) − 1×(-32.3413) − 3×(-20.3177) ≈ -16 ± 7 kcal/mol

10 ErI3 + 10 Pr = 6 Er + Er4I5 + 5 Pr2I5
Formation energies (kcal/mol): ErI3 -138.9; Pr 0.0; Er 0.0; Er4I5 -234.3; Pr2I5 -258.3.
ΔE = 6×(0.0) + 1×(-234.3) + 5×(-258.3) − 10×(-138.9) − 10×(0.0) ≈ -137 ± 18 kcal/mol

Na2S + RuS2: no products of lower energy found


GaBr3 + IrBr3: no products of lower energy found

TmI3 + AcI3: no products of lower energy found

3 TaBr5 + 5 Nd = 3 Ta + 5 NdBr3
Formation energies (kcal/mol): TaBr5 −138.6; Nd 0.0; Ta 0.0; NdBr3 −201.2.
ΔE = 3×(0.0) + 5×(−201.2) − 3×(−138.6) − 5×(0.0) ≈ −590 ± 10 kcal/mol

ReS2 + 2 Sr = Re + 2 SrS
Formation energies (kcal/mol): ReS2 −42.4; Sr 0.0; Re 0.0; SrS −114.6.
ΔE = 1×(0.0) + 2×(−114.6) − 1×(−42.4) − 2×(0.0) ≈ −187 ± 4 kcal/mol

PdTe2 + 2 Rb2Te = 2 RbTe + Rb2PdTe2
Formation energies (kcal/mol): PdTe2 −25.4; Rb2Te −81.1; RbTe −46.5; Rb2PdTe2 −106.7.
ΔE = 2×(−46.5) + 1×(−106.7) − 1×(−25.4) − 2×(−81.1) ≈ −12 ± 6 kcal/mol

Cr2S3 + 3 Sr = 2 Cr + 3 SrS
Formation energies (kcal/mol): Cr2S3 −105.8; Sr 0.0; Cr 0.0; SrS −114.6.
ΔE = 2×(0.0) + 3×(−114.6) − 1×(−105.8) − 3×(0.0) ≈ −238 ± 6 kcal/mol

WBr4 + LaBr3: no products of lower energy found

AlCl3 + U = Al + UCl3
Formation energies (kcal/mol): AlCl3 −170; U 0; Al 0; UCl3 −211.
ΔE = 1×(0) + 1×(−211) − 1×(−170) − 1×(0) = −41 ± 2 kcal/mol

TlCl3 + TaCl5: no products of lower energy found

2 GeTe + Zr = 2 Ge + ZrTe2
Formation energies (kcal/mol): GeTe −3; Zr 0; Ge 0; ZrTe2 −71.
ΔE = 2×(0) + 1×(−71) − 2×(−3) − 1×(0) = −65 ± 4 kcal/mol